Polymorphs of Sr4CaMn2Ga2O10 (computed, ±12 kJ/mol)

A) Cm, 288.1 Å³ per formula unit, relative energy 0.0 kJ/mol; a = 8.496 Å, b = 7.825 Å, c = 8.926 Å, β = 103.9 °
   Sr: 6 to 9 O at 2.42–3.38 Å
   Ca: 6 O at 2.23–2.58 Å
   Mn: 5 O at 2.03–2.37 Å
   Ga: 4 O at 1.81–1.91 Å
   O: 0 to 2 Mn at 2.03–2.37 Å, 1 to 4 Sr at 2.42–3.38 Å, 0 to 2 Ga at 1.81–1.91 Å, 0 to 1 Ca at 2.23–2.58 Å

B) P1, 277.8 Å³ per formula unit, relative energy 59.5 kJ/mol; a = 5.926 Å, b = 6.092 Å, c = 8.490 Å, α = 92.0 °, β = 108.0 °, γ = 105.9 °
   Sr: 6 to 7 O at 2.33–3.37 Å
   Ca: 6 O at 2.22–3.02 Å
   Mn: 5 O at 1.96–2.50 Å
   Ga: 4 O at 1.77–1.98 Å
   O: 0 to 2 Mn at 1.96–2.50 Å, 0 to 1 Ca at 2.22–3.02 Å, 2 to 3 Sr at 2.33–3.37 Å, 0 to 2 Ga at 1.77–1.98 Å

C) P1, 316.0 Å³ per formula unit, relative energy 121.1 kJ/mol; a = 6.168 Å, b = 6.419 Å, c = 8.532 Å, α = 73.0 °, β = 79.5 °, γ = 81.6 °
   Sr: 5 to 6 O at 2.30–2.88 Å
   Ca: 4 O at 2.17–2.33 Å
   Mn: 4 to 5 O at 2.02–2.67 Å
   Ga: 4 O at 1.80–1.94 Å
   O: 0 to 2 Mn at 2.02–2.67 Å, 0 to 1 Ca at 2.17–2.33 Å, 1 to 4 Sr at 2.30–2.88 Å, 0 to 2 Ga at 1.80–1.94 Å

D) C2, 278.2 Å³ per formula unit, relative energy 166.4 kJ/mol; a = 7.889 Å, b = 16.526 Å, c = 5.790 Å, β = 132.5 °
   Sr: 7 to 8 O at 2.41–3.29 Å
   Ca: 5 O at 2.18–2.36 Å
   Mn: 5 O at 2.06–2.18 Å
   Ga: 4 O at 1.80–2.01 Å
   O: 0 to 2 Mn at 2.06–2.18 Å, 2 to 4 Sr at 2.41–3.29 Å, 0 to 1 Ca at 2.18–2.36 Å, 0 to 2 Ga at 1.80–2.01 Å

* * *

Polymorphs of Sr4CaSm2Ta2O12 (±7 meV/atom)

a) P1, 322.7 Å³ per formula unit, energy above the lowest 0 meV/atom
   Sr: 6 to 8 O at 2.37–3.30 Å
   Ca: 7 O at 2.28–3.10 Å
   Sm: 5 to 6 O at 2.34–3.08 Å
   Ta: 6 O at 1.92–2.20 Å
   O: 1 Ta at 1.92–2.20 Å, 0 to 1 Ca at 2.28–3.10 Å, 1 to 3 Sr at 2.37–3.30 Å, 0 to 1 Sm at 2.34–3.08 Å

b) P1, 327.9 Å³ per formula unit, energy above the lowest 6 meV/atom
   Sr: 6 to 10 O at 2.33–3.37 Å
   Ca: 5 O at 2.21–2.77 Å
   Sm: 5 O at 2.17–2.49 Å
   Ta: 6 O at 1.95–2.08 Å
   O: 1 Ta at 1.95–2.08 Å, 0 to 1 Ca at 2.21–2.77 Å, 2 to 3 Sr at 2.33–3.37 Å, 0 to 1 Sm at 2.17–2.49 Å